## Relaxed crystal structures (calculated, from a machine-learned potential, ±0.05 eV/atom)

MgHg2Fe4O8
Space group R-3m (No. 166), 45 atoms in the conventional cell
Cell: a = 5.979 Å, c = 16.870 Å
Mg ×3 at 0.0000 0.0000 0.0000; neighbours 6 O at 2.15 Å
Fe ×9 at 0.0000 0.5000 0.0000; neighbours 6 O at 1.97–2.07 Å
Fe ×3 at 0.6667 0.3333 0.8333; neighbours 6 O at 2.32 Å
Hg ×6 at 0.3333 0.6667 0.8233; neighbours 4 O at 2.04–2.31 Å
O ×6 at 0.3333 0.6667 0.9440; neighbours 3 Fe at 1.97 Å, 1 Hg at 2.04 Å
O ×18 at 0.5068 0.4932 0.7369; neighbours 3 Fe at 2.07–2.32 Å, 1 Mg at 2.15 Å, 1 Hg at 2.31 Å
Volume 174.1 Å³ per formula unit, formation energy -1.359 eV/atom
Same arrangement of atoms: MgCu2Al4O8

HgFe2O4
Space group Fd-3m (No. 227), 56 atoms in the conventional cell, origin choice 2
Cell: a = 8.734 Å
Fe ×16 at 0.0000 0.2500 0.7500; neighbours 6 O at 2.03 Å
Hg ×8 at 0.1250 0.1250 0.1250; neighbours 4 O at 2.18 Å
O ×32 at 0.2689 0.2689 0.2689; neighbours 3 Fe at 2.03 Å, 1 Hg at 2.18 Å
Volume 83.3 Å³ per formula unit, formation energy -1.319 eV/atom
Same arrangement of atoms: CaV2O4, MgCo2S4, LiTi2O4, CoV2O4

Pr6Fe13Hg
Space group I4/mcm (No. 140), 80 atoms in the conventional cell
Cell: a = 8.055 Å, c = 22.977 Å
Pr ×16 at 0.1630 0.6630 0.3119; neighbours 4 Fe at 2.95–3.31 Å, 2 Hg at 3.33 Å, 10 Pr at 3.47–4.26 Å
Pr ×8 at 0.0000 0.0000 0.1081; neighbours 12 Fe at 3.05–3.25 Å, 1 Hg at 3.26 Å, 5 Pr at 3.53–4.97 Å
Fe ×16 at 0.1779 0.6779 0.4402; neighbours 9 Fe at 2.45–2.75 Å, 3 Pr at 2.95–3.17 Å
Fe ×16 at 0.7085 0.5668 0.5000; neighbours 11 Fe at 2.41–3.53 Å, 2 Pr at 3.05 Å
Fe ×16 at 0.3854 0.8854 0.4044; neighbours 7 Fe at 2.50–2.65 Å, 5 Pr at 3.11–3.31 Å
Fe ×4 at 0.0000 0.5000 0.5000; neighbours 12 Fe at 2.41–2.55 Å
Hg ×4 at 0.5000 0.5000 0.2500; neighbours 10 Pr at 3.26–3.33 Å
Volume 372.7 Å³ per formula unit, formation energy -0.054 eV/atom
Same arrangement of atoms: Nd6Fe13Au, Pr6Fe13Ag, Sm6Fe13Pb, Nd6Fe13Si

Ho4Fe
Space group P-1 (No. 2), 10 atoms in the conventional cell
Cell: a = 6.482 Å, b = 6.572 Å, c = 7.221 Å, α = 86.01 °, β = 78.13 °, γ = 61.28 °
Ho ×2 at 0.7739 0.2015 0.2208; neighbours 2 Fe at 2.72–2.98 Å, 12 Ho at 3.30–4.13 Å
Ho ×2 at 0.2443 0.6663 0.2436; neighbours 2 Fe at 2.81 Å, 12 Ho at 3.30–4.45 Å
Ho ×2 at 0.2368 0.1612 0.4077; neighbours 3 Fe at 2.67–3.64 Å, 13 Ho at 3.33–4.59 Å
Ho ×2 at 0.2762 0.2535 0.9182; neighbours 1 Fe at 2.78 Å, 14 Ho at 3.36–4.59 Å
Fe ×2 at 0.6100 0.5920 0.4364; neighbours 1 Fe at 2.30 Å, 8 Ho at 2.67–3.64 Å
Volume 131.9 Å³ per formula unit, formation energy 0.086 eV/atom

Ho3Fe29
Space group C2/m (No. 12), 64 atoms in the conventional cell
Cell: a = 9.639 Å, b = 8.454 Å, c = 10.495 Å, β = 96.71 °
Ho ×2 at 0.0000 0.0000 0.5000; neighbours 20 Fe at 2.98–3.21 Å, 2 Ho at 4.79 Å
Ho ×4 at 0.6901 0.5000 0.0977; neighbours 19 Fe at 2.99–3.27 Å, 2 Ho at 3.98–4.79 Å
Fe ×2 at 0.0000 0.5000 0.0000; neighbours 10 Fe at 2.44–2.60 Å, 2 Ho at 3.27 Å
Fe ×4 at 0.7902 0.5000 0.6405; neighbours 13 Fe at 2.39–2.90 Å, 1 Ho at 3.01 Å
Fe ×4 at 0.0195 0.5000 0.7547; neighbours 13 Fe at 2.39–2.92 Å, 1 Ho at 3.04 Å
Fe ×8 at 0.0927 0.2156 0.3017; neighbours 10 Fe at 2.39–2.69 Å, 2 Ho at 2.98–3.04 Å
Fe ×8 at 0.1874 0.3525 0.1229; neighbours 11 Fe at 2.44–3.44 Å, 2 Ho at 2.99 Å
Fe ×4 at 0.0000 0.6419 0.5000; neighbours 13 Fe at 2.40–2.92 Å, 1 Ho at 3.03 Å
Fe ×4 at 0.7766 0.5000 0.3908; neighbours 10 Fe at 2.42–2.64 Å, 2 Ho at 3.02–3.09 Å
Fe ×8 at 0.8466 0.2521 0.3020; neighbours 10 Fe at 2.37–2.61 Å, 2 Ho at 3.21–3.24 Å
Fe ×4 at 0.4105 0.5000 0.2081; neighbours 9 Fe at 2.46–2.64 Å, 3 Ho at 3.06–3.24 Å
Fe ×8 at 0.0646 0.2502 0.9063; neighbours 9 Fe at 2.44–2.65 Å, 3 Ho at 3.07–3.24 Å
Fe ×4 at 0.2500 0.7500 0.5000; neighbours 10 Fe at 2.37–2.58 Å, 2 Ho at 3.21 Å
Volume 424.7 Å³ per formula unit, formation energy 0.014 eV/atom

Ho7FeI12
Space group R-3 (No. 148), 60 atoms in the conventional cell
Cell: a = 15.188 Å, c = 10.550 Å
Ho ×18 at 0.8863 0.8426 0.6392; neighbours 5 I at 3.06–3.29 Å
Ho ×3 at 0.3333 0.6667 0.6667; neighbours 6 I at 3.02 Å
Fe ×3 at 0.0000 0.0000 0.5000
I ×18 at 0.1319 0.1833 0.8376; neighbours 3 Ho at 3.02–3.14 Å
I ×18 at 0.6835 0.7633 0.4946; neighbours 3 Ho at 3.06–3.29 Å
Volume 702.5 Å³ per formula unit, formation energy -1.351 eV/atom
Same arrangement of atoms: Ho7PtI12, Tb7MnBr12